Lowest-energy products of mixtures of solids, 0 K (computed, from a machine-learned potential)

AlCl3 + BeCl2: no products of lower energy found
HoF3 + RhF3: no products of lower energy found
TaCl5 + NaCl = NaTaCl6   -0.09 ± 0.06 eV
PtS + Ce2S3: no products of lower energy found

ZnF2 + SrF2: no products of lower energy found
TlBr3 + Co = CoBr2 + TlBr   -166 ± 10 kJ/mol
KI + TiI4: no products of lower energy found
AuCl3 + Y = Au + YCl3   -897 ± 10 kJ/mol
ThO2 + Eu: no products of lower energy found
OsS2 + 2 Zn = Os + 2 ZnS   -265 ± 16 kJ/mol

IrF4 + Tc -> Ir + TcF4   -74 ± 3 kcal/mol
Dy2Te3 + Cr2Te3: no products of lower energy found
Li2Se + MoSe2: no products of lower energy found